Relaxed crystal structure (computed, machine-learned potential, ±0.03 eV/atom)

Na2La4Hf4Si3S9O48
Space group P1 (No. 1), 210 atoms in the conventional cell
Cell: a = 8.999 Å, b = 15.354 Å, c = 23.935 Å, α = 89.88 °, β = 89.42 °, γ = 89.75 °
Na: neighbours 4 to 6 O at 2.23–2.91 Å
La: neighbours 6 to 9 O at 2.14–3.38 Å
Hf: neighbours 6 O at 1.87–2.30 Å
Si: neighbours 4 O at 1.59–1.67 Å
S: neighbours 4 O at 1.44–1.50 Å
O: neighbours 0 to 1 Si at 1.59–1.67 Å, 0 to 2 La at 2.14–3.38 Å, 0 to 1 Na at 2.23–2.91 Å, 0 to 1 Hf at 1.87–2.30 Å, 0 to 1 S at 1.44–1.50 Å
Volume 1102.4 Å³ per formula unit, formation energy −2.542 eV/atom